Crystal structures (computed, from a machine-learned potential, ±5 kJ/mol per atom)

### WCo3
Space group P6_3/mmc (No. 194), 8 atoms in the conventional cell
Cell: a = 5.091 Å, c = 4.085 Å
Co ×6; neighbours 8 Co at 2.47–2.62 Å, 4 W at 2.54 Å
W ×2; neighbours 12 Co at 2.54 Å, 6 W at 3.58 Å
Volume 45.9 Å³ per formula unit, formation energy -17 kJ/mol

### Sr2HgTl
Space group P4/mmm (No. 123), 4 atoms in the conventional cell
Cell: a = 5.649 Å, c = 3.926 Å
Sr ×2; neighbours 4 Tl at 3.44 Å, 4 Hg at 3.44 Å, 6 Sr at 3.93–3.99 Å
Tl ×1; neighbours 8 Sr at 3.44 Å
Hg ×1; neighbours 8 Sr at 3.44 Å
Volume 125.3 Å³ per formula unit, formation energy -218 kJ/mol

### Fe15Co
Space group Pm-3m (No. 221), 16 atoms in the conventional cell
Cell: a = 5.688 Å
Fe ×1; neighbours 14 Fe at 2.47–2.84 Å
Fe ×3; neighbours 14 Fe at 2.47–2.84 Å
Fe ×3; neighbours 12 Fe at 2.46–2.84 Å, 2 Co at 2.84 Å
Fe ×8; neighbours 1 Co at 2.45 Å, 13 Fe at 2.46–2.85 Å
Co ×1; neighbours 14 Fe at 2.45–2.84 Å
Volume 184.1 Å³ per formula unit, formation energy -27 kJ/mol

### NaMgHfPS2O12
Space group Cc (No. 9), 216 atoms in the conventional cell
Cell: a = 15.028 Å, b = 8.663 Å, c = 22.234 Å, β = 90.17 °
Na ×4; neighbours 6 O at 2.27–2.72 Å
Na ×4; neighbours 6 O at 2.28–2.75 Å
Na ×4; neighbours 6 O at 2.27–2.66 Å
Hf ×4; neighbours 6 O at 1.97–2.11 Å
Hf ×4; neighbours 6 O at 1.98–2.11 Å
Hf ×4; neighbours 6 O at 1.94–2.16 Å
Mg ×4; neighbours 6 O at 1.92–2.13 Å
Mg ×4; neighbours 6 O at 1.95–2.13 Å
Mg ×4; neighbours 6 O at 1.94–2.18 Å
P ×4; neighbours 4 O at 1.49–1.56 Å
P ×4; neighbours 4 O at 1.49–1.57 Å
P ×4; neighbours 4 O at 1.49–1.57 Å
S ×4; neighbours 4 O at 1.44–1.49 Å
S ×4; neighbours 4 O at 1.44–1.50 Å
S ×4; neighbours 4 O at 1.44–1.49 Å
S ×4; neighbours 4 O at 1.44–1.50 Å
S ×4; neighbours 4 O at 1.44–1.50 Å
S ×4; neighbours 4 O at 1.44–1.49 Å
O ×4; neighbours 1 P at 1.56 Å, 1 Hf at 1.97 Å
O ×4; neighbours 1 S at 1.49 Å, 1 Hf at 2.06 Å
O ×4; neighbours 1 S at 1.49 Å, 1 Hf at 2.07 Å
O ×4; neighbours 1 P at 1.49 Å, 1 Mg at 1.92 Å
O ×4; neighbours 1 S at 1.44 Å, 1 Mg at 2.09 Å
O ×4; neighbours 1 S at 1.44 Å, 1 Mg at 2.06 Å
O ×4; neighbours 1 S at 1.49 Å, 1 Hf at 2.06 Å
O ×4; neighbours 1 S at 1.49 Å, 1 Hf at 2.06 Å
O ×4; neighbours 1 P at 1.56 Å, 1 Hf at 1.98 Å
O ×4; neighbours 1 S at 1.44 Å, 1 Mg at 2.05 Å
O ×4; neighbours 1 P at 1.49 Å, 1 Mg at 1.95 Å
O ×4; neighbours 1 S at 1.44 Å, 1 Mg at 2.07 Å
O ×4; neighbours 1 S at 1.48 Å, 1 Hf at 2.12 Å
O ×4; neighbours 1 S at 1.49 Å, 1 Hf at 2.06 Å
O ×4; neighbours 1 P at 1.57 Å, 1 Hf at 1.94 Å
O ×4; neighbours 1 S at 1.44 Å, 1 Mg at 2.04 Å
O ×4; neighbours 1 P at 1.49 Å, 1 Mg at 1.94 Å
O ×4; neighbours 1 S at 1.44 Å, 1 Mg at 2.09 Å
O ×4; neighbours 1 S at 1.50 Å, 1 Hf at 2.11 Å, 1 Na at 2.58 Å
O ×4; neighbours 1 P at 1.56 Å, 1 Hf at 2.05 Å, 1 Na at 2.43 Å
O ×4; neighbours 1 S at 1.49 Å, 1 Hf at 2.09 Å, 1 Na at 2.72 Å
O ×4; neighbours 1 S at 1.45 Å, 1 Mg at 2.11 Å, 1 Na at 2.42 Å
O ×4; neighbours 1 S at 1.44 Å, 1 Mg at 2.13 Å, 1 Na at 2.53 Å
O ×4; neighbours 1 P at 1.50 Å, 1 Mg at 1.99 Å, 1 Na at 2.27 Å
O ×4; neighbours 1 P at 1.56 Å, 1 Hf at 2.04 Å, 1 Na at 2.42 Å
O ×4; neighbours 1 S at 1.50 Å, 1 Hf at 2.11 Å, 1 Na at 2.59 Å
O ×4; neighbours 1 S at 1.49 Å, 1 Hf at 2.10 Å, 1 Na at 2.75 Å
O ×4; neighbours 1 S at 1.44 Å, 1 Mg at 2.10 Å, 1 Na at 2.53 Å
O ×4; neighbours 1 S at 1.45 Å, 1 Mg at 2.13 Å, 1 Na at 2.41 Å
O ×4; neighbours 1 P at 1.50 Å, 1 Mg at 2.00 Å, 1 Na at 2.28 Å
O ×4; neighbours 1 S at 1.49 Å, 1 Hf at 2.16 Å, 1 Na at 2.66 Å
O ×4; neighbours 1 P at 1.57 Å, 1 Hf at 2.00 Å, 1 Na at 2.44 Å
O ×4; neighbours 1 S at 1.50 Å, 1 Hf at 2.10 Å, 1 Na at 2.64 Å
O ×4; neighbours 1 P at 1.50 Å, 1 Mg at 1.98 Å, 1 Na at 2.27 Å
O ×4; neighbours 1 S at 1.44 Å, 1 Mg at 2.09 Å, 1 Na at 2.52 Å
O ×4; neighbours 1 S at 1.44 Å, 1 Mg at 2.18 Å, 1 Na at 2.41 Å
Volume 241.2 Å³ per formula unit, formation energy -4289 kJ/mol

### NaCo2As3O10
Space group P-1 (No. 2), 32 atoms in the conventional cell
Cell: a = 6.764 Å, b = 7.791 Å, c = 8.667 Å, α = 107.94 °, β = 108.43 °, γ = 100.10 °
Na ×2; neighbours 8 O at 2.33–2.93 Å
Co ×2; neighbours 6 O at 2.05–2.17 Å
Co ×2; neighbours 6 O at 2.03–2.13 Å
As ×2; neighbours 4 O at 1.66–1.75 Å
As ×2; neighbours 4 O at 1.66–1.77 Å
As ×2; neighbours 4 O at 1.64–1.73 Å
O ×2; neighbours 1 As at 1.67 Å, 2 Co at 2.10 Å
O ×2; neighbours 1 As at 1.67 Å, 2 Co at 2.09–2.17 Å
O ×2; neighbours 1 As at 1.68 Å, 2 Co at 2.11–2.13 Å
O ×2; neighbours 1 As at 1.64 Å, 1 Co at 2.05 Å, 1 Na at 2.41 Å
O ×2; neighbours 2 As at 1.72–1.77 Å, 1 Na at 2.82 Å
O ×2; neighbours 1 As at 1.66 Å, 1 Co at 2.03 Å, 2 Na at 2.33–2.93 Å
O ×2; neighbours 1 As at 1.66 Å, 1 Co at 2.06 Å, 1 Na at 2.52 Å
O ×2; neighbours 1 As at 1.64 Å, 1 Co at 2.05 Å, 1 Na at 2.40 Å
O ×2; neighbours 1 As at 1.67 Å, 2 Co at 2.09–2.16 Å, 1 Na at 2.76 Å
O ×2; neighbours 2 As at 1.73–1.75 Å, 1 Na at 2.70 Å
Volume 196.5 Å³ per formula unit, formation energy -2413 kJ/mol

### Pr3Tm
Space group P6_3/mmc (No. 194), 8 atoms in the conventional cell
Cell: a = 7.244 Å, c = 5.809 Å
Pr ×6; neighbours 4 Tm at 3.57–3.62 Å, 12 Pr at 3.58–5.07 Å
Tm ×2; neighbours 12 Pr at 3.57–3.62 Å
Volume 132.0 Å³ per formula unit, formation energy 8 kJ/mol

### Sr2MgZnWO6
Space group P1 (No. 1), 11 atoms in the conventional cell
Cell: a = 5.650 Å, b = 6.269 Å, c = 6.344 Å, α = 85.02 °, β = 66.96 °, γ = 66.23 °
Sr ×1; neighbours 6 O at 2.42–2.82 Å
Sr ×1; neighbours 6 O at 2.36–2.93 Å
Mg ×1; neighbours 4 O at 1.88–2.14 Å
Zn ×1; neighbours 4 O at 1.87–2.09 Å
W ×1; neighbours 4 O at 1.79–1.95 Å
O ×1; neighbours 1 Zn at 1.87 Å, 1 Mg at 1.88 Å, 2 Sr at 2.45–2.55 Å
O ×1; neighbours 1 W at 1.90 Å, 1 Zn at 2.09 Å, 1 Mg at 2.14 Å, 1 Sr at 2.59 Å
O ×1; neighbours 1 W at 1.95 Å, 1 Mg at 2.02 Å, 3 Sr at 2.82–2.84 Å
O ×1; neighbours 1 Mg at 1.88 Å, 1 Zn at 1.98 Å, 2 Sr at 2.36–2.42 Å
O ×1; neighbours 1 W at 1.79 Å, 2 Sr at 2.45–2.56 Å
O ×1; neighbours 1 W at 1.87 Å, 1 Zn at 1.97 Å, 2 Sr at 2.59–2.93 Å
Volume 188.6 Å³ per formula unit, formation energy -2551 kJ/mol

### Sr2Cu2LaBi2O8
Space group C222 (No. 21), 60 atoms in the conventional cell
Cell: a = 5.472 Å, b = 30.590 Å, c = 5.472 Å
Sr ×8; neighbours 9 O at 2.61–2.89 Å
La ×4; neighbours 8 O at 2.50–2.52 Å
Cu ×8; neighbours 5 O at 1.94–2.38 Å
Bi ×8; neighbours 3 O at 2.07–2.20 Å
O ×8; neighbours 1 Bi at 2.07 Å, 1 Cu at 2.38 Å, 4 Sr at 2.72–2.89 Å
O ×4; neighbours 2 Cu at 1.94 Å, 2 La at 2.52 Å, 2 Sr at 2.69 Å
O ×4; neighbours 2 Cu at 1.94 Å, 2 La at 2.52 Å, 2 Sr at 2.68 Å
O ×8; neighbours 2 Bi at 2.19 Å, 1 Sr at 2.61 Å
O ×4; neighbours 2 Cu at 1.94 Å, 2 La at 2.52 Å, 2 Sr at 2.68 Å
O ×4; neighbours 2 Cu at 1.94 Å, 2 La at 2.50 Å, 2 Sr at 2.67 Å
Volume 229.0 Å³ per formula unit, formation energy -2925 kJ/mol


Crystal structure (±0.03 eV/atom)

Na4PtO4
Space group C2/m (No. 12), 18 atoms in the conventional cell
Cell: a = 10.769 Å, b = 3.222 Å, c = 7.870 Å, β = 121.56 °
Na ×4 at 0.7032 0.5000 0.3259; neighbours 5 O at 2.26–2.44 Å
Na ×4 at 0.8678 0.5000 0.1047; neighbours 4 O at 2.20–2.29 Å
Pt ×2 at 0.0000 0.0000 0.5000; neighbours 6 O at 2.08 Å
O ×4 at 0.8011 0.0000 0.2308; neighbours 1 Pt at 2.08 Å, 5 Na at 2.20–2.29 Å
O ×4 at 0.9311 0.5000 0.5968; neighbours 2 Pt at 2.08 Å, 4 Na at 2.21–2.44 Å
Volume 116.3 Å³ per formula unit, formation energy -1.290 eV/atom